Relaxed crystal structures (computed, ±0.05 eV per atom)

### Mg6ZnTiO8
Space group P4/mmm (No. 123), 16 atoms in the conventional cell
Cell: a = 4.234 Å, c = 8.475 Å
Mg ×1 at 0.5000 0.5000 0.0000
Mg ×1 at 0.5000 0.5000 0.5000
Mg ×4 at 0.5000 0.0000 0.7530
Ti ×1 at 0.0000 0.0000 0.5000
Zn ×1 at 0.0000 0.0000 0.0000
O ×2 at 0.0000 0.0000 0.7560
O ×2 at 0.5000 0.5000 0.7498
O ×2 at 0.5000 0.0000 0.0000
O ×2 at 0.5000 0.0000 0.5000
Volume 151.9 Å³ per formula unit, formation energy -45.01 eV per formula unit

---

### LiMg6Bi
Space group Amm2 (No. 38), 16 atoms in the conventional cell
Cell: a = 5.173 Å, b = 6.269 Å, c = 11.265 Å
Li ×2 at 0.5000 0.0000 0.1681
Mg ×4 at 0.5000 0.2474 0.4157
Mg ×4 at 0.0000 0.7582 0.0812
Mg ×2 at 0.0000 0.0000 0.3320
Mg ×2 at 0.0000 0.5000 0.3401
Bi ×2 at 0.5000 0.5000 0.1658
Volume 182.7 Å³ per formula unit, formation energy -0.69 eV per formula unit

---

### RbMgCr3O8
Space group Cm (No. 8), 26 atoms in the conventional cell
Cell: a = 9.268 Å, b = 5.440 Å, c = 8.391 Å, β = 101.71 °
Rb ×2 at 0.9109 0.0000 0.0350
Mg ×2 at 0.1434 0.0000 0.7852
Cr ×2 at 0.6217 0.0000 0.2978
Cr ×2 at 0.3974 0.0000 0.6902
Cr ×2 at 0.0059 0.0000 0.4899
O ×4 at 0.4992 0.2678 0.6729
O ×4 at 0.5246 0.2490 0.3287
O ×2 at 0.7869 0.0000 0.4156
O ×2 at 0.2166 0.0000 0.5723
O ×2 at 0.3458 0.0000 0.8833
O ×2 at 0.6366 0.0000 0.1085
Volume 207.1 Å³ per formula unit, formation energy -25.60 eV per formula unit

---

### Fe3C
Space group C2/m (No. 12), 32 atoms in the conventional cell
Cell: a = 8.240 Å, b = 2.692 Å, c = 14.224 Å, β = 103.48 °
Fe ×4 at 0.2459 0.0000 0.7855
Fe ×4 at 0.9368 0.0000 0.7047
Fe ×4 at 0.8734 0.0000 0.5287
Fe ×4 at 0.1269 0.5000 0.6242
Fe ×4 at 0.0242 0.0000 0.8782
Fe ×4 at 0.3474 0.0000 0.9680
C ×4 at 0.2102 0.5000 0.8874
C ×4 at 0.3073 0.0000 0.6184
Volume 38.4 Å³ per formula unit, formation energy 0.87 eV per formula unit

---

Relaxed crystal structures (±0.05 eV/atom)

### CaTi2O4
Space group C2/m (No. 12), 28 atoms in the conventional cell
Cell: a = 13.480 Å, b = 3.183 Å, c = 9.310 Å, β = 125.50 °
Ca ×4 at 0.1538 0.5000 0.6747; neighbours 6 O at 2.24–2.41 Å
Ti ×4 at 0.3638 0.0000 0.6727; neighbours 6 O at 1.93–2.18 Å
Ti ×4 at 0.3660 0.5000 0.0307; neighbours 6 O at 1.98–2.15 Å
O ×4 at 0.6285 0.5000 0.1792; neighbours 3 Ti at 2.00–2.07 Å, 1 Ca at 2.41 Å
O ×4 at 0.5384 0.0000 0.7919; neighbours 3 Ti at 1.93–2.11 Å, 1 Ca at 2.36 Å
O ×4 at 0.8289 0.0000 0.4892; neighbours 3 Ti at 2.11–2.18 Å, 2 Ca at 2.31 Å
O ×4 at 0.2383 0.0000 0.8832; neighbours 3 Ti at 1.98–2.15 Å, 2 Ca at 2.24 Å
Volume 81.3 Å³ per formula unit, formation energy -3.082 eV/atom

### MgMn2P2O8F2
Space group P1 (No. 1), 15 atoms in the conventional cell
Cell: a = 5.108 Å, b = 5.281 Å, c = 7.285 Å, α = 108.38 °, β = 106.08 °, γ = 99.15 °
Mg ×1 at 0.2871 0.5968 0.8322; neighbours 1 F at 1.98 Å, 5 O at 2.07–2.26 Å
Mn ×1 at 0.9994 0.0183 0.0099; neighbours 2 F at 1.84–1.96 Å, 4 O at 1.88–2.21 Å
Mn ×1 at 0.9844 0.9863 0.4896; neighbours 4 O at 1.87–1.96 Å, 2 F at 2.05–2.21 Å
P ×1 at 0.3224 0.6867 0.2409; neighbours 4 O at 1.52–1.57 Å
P ×1 at 0.6628 0.3057 0.7620; neighbours 4 O at 1.53–1.54 Å
O ×1 at 0.6742 0.0929 0.8633; neighbours 1 P at 1.53 Å, 1 Mn at 1.88 Å
O ×1 at 0.7102 0.6023 0.9094; neighbours 1 P at 1.53 Å, 1 Mg at 2.07 Å, 1 Mn at 2.21 Å
O ×1 at 0.8872 0.3041 0.6568; neighbours 1 P at 1.54 Å, 1 Mn at 1.96 Å, 1 Mg at 2.12 Å
O ×1 at 0.3572 0.2447 0.6146; neighbours 1 P at 1.54 Å, 1 Mn at 1.94 Å, 1 Mg at 2.18 Å
O ×1 at 0.2524 0.4069 0.0646; neighbours 1 P at 1.53 Å, 1 Mn at 2.10 Å, 1 Mg at 2.26 Å
O ×1 at 0.1071 0.6934 0.3500; neighbours 1 P at 1.52 Å, 1 Mn at 1.87 Å
O ×1 at 0.6158 0.7644 0.4001; neighbours 1 P at 1.52 Å, 1 Mn at 1.87 Å
O ×1 at 0.3077 0.8879 0.1220; neighbours 1 P at 1.57 Å, 1 Mn at 1.90 Å, 1 Mg at 2.15 Å
F ×1 at 0.0898 0.8644 0.7596; neighbours 2 Mn at 1.96–2.21 Å, 1 Mg at 1.98 Å
F ×1 at 0.9166 0.1191 0.2491; neighbours 2 Mn at 1.84–2.05 Å
Volume 172.5 Å³ per formula unit, formation energy -2.587 eV/atom

### Li3CrS4
Space group P-43m (No. 215), 8 atoms in the conventional cell
Cell: a = 5.839 Å
Li ×3 at 0.5000 0.5000 0.0000; neighbours 4 S at 2.43 Å
Cr ×1 at 0.5000 0.5000 0.5000; neighbours 4 S at 2.13 Å
S ×4 at 0.7109 0.7109 0.7109; neighbours 1 Cr at 2.13 Å, 3 Li at 2.43 Å
Volume 199.1 Å³ per formula unit, formation energy -0.947 eV/atom
Same arrangement of atoms: Li3VS4, Li3SbS4

### MnFeAl12
Space group Amm2 (No. 38), 28 atoms in the conventional cell
Cell: a = 8.778 Å, b = 7.450 Å, c = 6.448 Å
Mn ×2 at 0.0000 0.5000 0.9600; neighbours 10 Al at 2.43–2.61 Å
Al ×4 at 0.5000 0.6821 0.7120; neighbours 2 Fe at 2.52–2.61 Å, 9 Al at 2.71–2.97 Å
Al ×4 at 0.0000 0.6820 0.2887; neighbours 2 Mn at 2.52–2.61 Å, 9 Al at 2.71–2.97 Å
Al ×8 at 0.2510 0.6754 0.9991; neighbours 1 Fe at 2.56 Å, 1 Mn at 2.57 Å, 9 Al at 2.61–2.89 Å
Al ×4 at 0.3496 0.5000 0.3569; neighbours 1 Fe at 2.42 Å, 10 Al at 2.54–2.97 Å
Al ×4 at 0.1501 0.5000 0.6430; neighbours 1 Mn at 2.43 Å, 10 Al at 2.54–2.97 Å
Fe ×2 at 0.5000 0.5000 0.0422; neighbours 10 Al at 2.42–2.61 Å
Volume 210.8 Å³ per formula unit, formation energy -0.163 eV/atom

### NaMgFeO2
Space group P3m1 (No. 156), 5 atoms in the conventional cell
Cell: a = 3.075 Å, c = 7.676 Å
Na ×1 at 0.0000 0.0000 0.5815; neighbours 6 O at 2.39–2.41 Å
Mg ×1 at 0.3333 0.6667 0.2674; neighbours 3 O at 1.95 Å
Fe ×1 at 0.6667 0.3333 0.9132; neighbours 3 O at 2.00 Å
O ×1 at 0.3333 0.6667 0.7936; neighbours 3 Fe at 2.00 Å, 3 Na at 2.41 Å
O ×1 at 0.6667 0.3333 0.3729; neighbours 3 Mg at 1.95 Å, 3 Na at 2.39 Å
Volume 62.8 Å³ per formula unit, formation energy -1.663 eV/atom

### MgLa2GeO6
Space group R-3 (No. 148), 30 atoms in the conventional cell
Cell: a = 5.491 Å, c = 13.236 Å
La ×6 at 0.0000 0.0000 0.7495; neighbours 12 O at 2.44–3.05 Å
Mg ×3 at 0.0000 0.0000 0.0000; neighbours 6 O at 2.03 Å
Ge ×3 at 0.0000 0.0000 0.5000; neighbours 6 O at 1.88 Å
O ×18 at 0.2148 0.8959 0.5811; neighbours 1 Ge at 1.88 Å, 1 Mg at 2.03 Å, 4 La at 2.44–3.05 Å
Volume 115.2 Å³ per formula unit, formation energy -3.232 eV/atom
Same arrangement of atoms: Ba2PrSbO6, ZnLa2FeO6, CoNiLa2O6, Ba2BiTaO6